## Crystal structure (computed, machine-learned potential, ±0.05 eV per atom)

NiH6S2O12
Space group P-1 (No. 2), 21 atoms in the conventional cell
Cell: a = 5.027 Å, b = 5.990 Å, c = 7.855 Å, α = 106.08 °, β = 106.44 °, γ = 95.74 °
Ni ×1; neighbours 4 O at 1.76–1.88 Å
H ×2; neighbours 1 O at 0.99 Å
H ×2; neighbours 1 O at 1.00 Å
H ×2; neighbours 1 O at 0.97 Å
S ×2; neighbours 3 O at 1.43–1.46 Å, 1 S at 2.49 Å
O ×2; neighbours 1 H at 1.00 Å, 1 O at 1.43 Å, 1 Ni at 1.88 Å
O ×2; neighbours 1 H at 0.97 Å, 1 Ni at 1.76 Å
O ×2; neighbours 1 H at 0.99 Å, 1 O at 1.43 Å
O ×2; neighbours 1 S at 1.43 Å
O ×2; neighbours 1 S at 1.43 Å
O ×2; neighbours 1 S at 1.46 Å
Volume 213.9 Å³ per formula unit, formation energy -17.06 eV per formula unit